## Relaxed crystal structures (calculated, ±1.2 kcal/mol per atom)

Tb2Ge3
Space group P-6m2 (No. 187), 5 atoms in the conventional cell
Cell: a = 4.305 Å, c = 7.160 Å
Tb ×2 at 0.6667 0.3333 0.2318; neighbours 9 Ge at 2.99–3.14 Å, 8 Tb at 3.32–4.31 Å
Ge ×1 at 0.0000 0.0000 0.5000; neighbours 3 Ge at 2.49 Å, 6 Tb at 3.14 Å
Ge ×1 at 0.3333 0.6667 0.0000; neighbours 6 Tb at 2.99 Å
Ge ×1 at 0.3333 0.6667 0.5000; neighbours 3 Ge at 2.49 Å, 6 Tb at 3.14 Å
Volume 114.9 Å³ per formula unit, formation energy -64 kcal/mol

Tb2Ti3Ge4
Space group Pnma (No. 62), 36 atoms in the conventional cell
Cell: a = 6.995 Å, b = 13.412 Å, c = 7.126 Å
Tb ×8 at 0.5032 0.5947 0.1723; neighbours 7 Ge at 2.85–3.08 Å, 7 Ti at 3.37–3.82 Å, 4 Tb at 3.53–4.17 Å
Ti ×8 at 0.8394 0.8730 0.8315; neighbours 6 Ge at 2.59–2.74 Å, 5 Ti at 3.05–3.69 Å, 5 Tb at 3.37–3.82 Å
Ti ×4 at 0.8323 0.2500 0.0082; neighbours 6 Ge at 2.72–2.84 Å, 4 Ti at 3.05–3.08 Å, 4 Tb at 3.38–3.39 Å
Ge ×8 at 0.8285 0.4563 0.0432; neighbours 4 Ti at 2.62–2.78 Å, 1 Ge at 2.74 Å, 4 Tb at 2.87–3.08 Å
Ge ×4 at 0.3073 0.7500 0.3655; neighbours 1 Ge at 2.67 Å, 4 Ti at 2.72–2.84 Å, 4 Tb at 2.85–2.99 Å
Ge ×4 at 0.5385 0.7500 0.8690; neighbours 6 Ti at 2.59–2.74 Å, 1 Ge at 2.67 Å, 2 Tb at 3.01 Å
Volume 167.1 Å³ per formula unit, formation energy -181 kcal/mol

Tc3Ge
Space group Fm-3m (No. 225), 16 atoms in the conventional cell
Cell: a = 6.094 Å
Tc ×8 at 0.2500 0.2500 0.2500; neighbours 10 Tc at 2.64–3.05 Å, 4 Ge at 2.64 Å
Tc ×4 at 0.5000 0.0000 0.0000; neighbours 8 Tc at 2.64 Å, 6 Ge at 3.05 Å
Ge ×4 at 0.0000 0.5000 0.5000; neighbours 14 Tc at 2.64–3.05 Å
Volume 56.6 Å³ per formula unit, formation energy 1 kcal/mol

TcGe3
Space group Imm2 (No. 44), 8 atoms in the conventional cell
Cell: a = 3.092 Å, b = 7.581 Å, c = 5.573 Å
Tc ×2 at 0.5000 0.5000 0.3233; neighbours 8 Ge at 2.47–2.66 Å, 2 Tc at 3.09 Å
Ge ×4 at 0.5000 0.8102 0.0999; neighbours 2 Ge at 2.55–2.88 Å, 3 Tc at 2.61–2.66 Å
Ge ×2 at 0.0000 0.5000 0.9771; neighbours 2 Tc at 2.47 Å, 2 Ge at 2.55 Å
Volume 65.3 Å³ per formula unit, formation energy -4 kcal/mol